## Relaxed crystal structure (computed, from a machine-learned potential, ±0.03 eV/atom)

KNdEuWO6
Space group P4_2 (No. 77), 40 atoms in the conventional cell
Cell: a = 8.362 Å, c = 8.272 Å
K ×2 at 0.0000 0.0000 0.5044; neighbours 12 O at 2.70–3.25 Å
K ×2 at 0.5000 0.5000 0.5020; neighbours 12 O at 2.71–3.23 Å
Nd ×4 at 0.2545 0.7546 0.2443; neighbours 6 O at 2.25–2.39 Å
Eu ×2 at 0.5000 0.0000 0.9476; neighbours 8 O at 2.47–2.79 Å
Eu ×2 at 0.0000 0.5000 0.0011; neighbours 8 O at 2.67–2.71 Å
W ×4 at 0.7519 0.2521 0.7488; neighbours 6 O at 1.89–1.96 Å
O ×4 at 0.9738 0.2478 0.7970; neighbours 1 W at 1.90 Å, 1 Nd at 2.31 Å, 2 K at 2.70–3.19 Å, 1 Eu at 2.71 Å
O ×4 at 0.0203 0.2618 0.2149; neighbours 1 W at 1.96 Å, 1 Nd at 2.31 Å, 2 Eu at 2.67–2.78 Å, 2 K at 2.80–3.25 Å
O ×4 at 0.7078 0.2082 0.9774; neighbours 1 W at 1.96 Å, 1 Nd at 2.25 Å, 1 Eu at 2.47 Å, 2 K at 3.00 Å
O ×4 at 0.7115 0.7882 0.0267; neighbours 1 W at 1.89 Å, 1 Nd at 2.39 Å, 1 Eu at 2.59 Å, 2 K at 3.00 Å
O ×4 at 0.7509 0.4740 0.7972; neighbours 1 W at 1.90 Å, 1 Nd at 2.31 Å, 1 Eu at 2.69 Å, 2 K at 2.71–3.23 Å
O ×4 at 0.7581 0.5204 0.2157; neighbours 1 W at 1.96 Å, 1 Nd at 2.31 Å, 2 Eu at 2.70–2.79 Å, 2 K at 2.80–3.21 Å
Volume 144.6 Å³ per formula unit, formation energy −2.896 eV/atom